## Numbers of N neighbours of Y, 113 sites with N alone (computed)

4: share 13%. 5: share 18%. 6: share 36%. 7: share 15%. 8: share 9%. 10: share 4%. other: share 5%.

* * *

## Numbers of O neighbours of Y, 5399 sites with O alone

- 6: share 51%
- 7: share 23%
- 8: share 21%
- 9: share 2%
- other: share 4%

* * *

## Numbers of Se neighbours of Y, 126 sites with Se alone

neighbours  share
4           6%
6           61%
7           6%
8           24%
9           2%

* * *

## Numbers of S neighbours of Yb, 50 sites with S alone

| neighbours | share |
| --- | --- |
| 6 | 74% |
| 7 | 2% |
| 8 | 22% |
| 9 | 2% |

* * *

## Numbers of Br neighbours of Zn, 41 sites with Br alone

| neighbours | share |
| --- | --- |
| 2 | 5% |
| 4 | 93% |
| 6 | 2% |

* * *

## Numbers of F neighbours of Zn, 191 sites with F alone

| neighbours | share |
| --- | --- |
| 4 | 7% |
| 5 | 16% |
| 6 | 76% |
| other | 1% |